Crystal structures (computed, from a machine-learned potential, ±0.07 eV per atom)

Na5Al2Ti2SiP5O24
Space group P1 (No. 1), 117 atoms in the conventional cell
Cell: a = 8.541 Å, b = 8.553 Å, c = 21.326 Å, α = 89.93 °, β = 89.91 °, γ = 60.07 °
Na: neighbours 6 to 9 O at 2.26–3.01 Å
Ti: neighbours 6 O at 1.79–2.10 Å
Al: neighbours 6 O at 1.81–2.03 Å
Si: neighbours 4 O at 1.58–1.65 Å
P: neighbours 4 O at 1.50–1.58 Å
O: neighbours 0 to 1 P at 1.50–1.58 Å, 0 to 1 Al at 1.81–2.03 Å, 0 to 3 Na at 2.26–3.01 Å, 0 to 1 Ti at 1.79–2.10 Å, 0 to 1 Si at 1.58–1.65 Å
Volume 450.1 Å³ per formula unit, formation energy -111.02 eV per formula unit

Cr6Ni16Si7
Space group Fm-3m (No. 225), 116 atoms in the conventional cell
Cell: a = 11.020 Å
Cr ×24; neighbours 8 Ni at 2.62–2.84 Å, 4 Si at 2.84 Å, 4 Cr at 2.90 Å
Si ×4; neighbours 8 Ni at 2.24 Å
Si ×24; neighbours 8 Ni at 2.25–2.44 Å, 4 Cr at 2.84 Å
Ni ×32; neighbours 3 Si at 2.25 Å, 6 Ni at 2.50–2.58 Å, 3 Cr at 2.62 Å
Ni ×32; neighbours 4 Si at 2.24–2.44 Å, 6 Ni at 2.50–2.59 Å, 3 Cr at 2.84 Å
Volume 334.6 Å³ per formula unit, formation energy -10.47 eV per formula unit
Same arrangement of atoms: Mn6Ni16Ge7, Mn6Ni16As7

La2Pr2O7
Space group Fd-3m (No. 227), 88 atoms in the conventional cell
Cell: a = 11.081 Å
La ×16; neighbours 8 O at 2.40–2.62 Å
Pr ×16; neighbours 6 O at 2.21 Å
O ×8; neighbours 4 La at 2.40 Å
O ×48; neighbours 2 Pr at 2.21 Å, 2 La at 2.62 Å
Volume 170.1 Å³ per formula unit, formation energy -38.47 eV per formula unit
Same arrangement of atoms: Bi2Sn2O7, Lu2Sn2O7, Er2Mn2O7, In2Sn2O7

PmTh3
Space group Pm-3m (No. 221), 4 atoms in the conventional cell
Cell: a = 5.044 Å
Pm ×1; neighbours 12 Th at 3.57 Å
Th ×3; neighbours 14 Th at 3.57–5.04 Å, 4 Pm at 3.57 Å
Volume 128.3 Å³ per formula unit, formation energy 0.06 eV per formula unit
Same arrangement of atoms: Y3Ga, LiPr3, Pr3Np, Ho3Hg

LiCuPO4
Space group R3 (No. 146), 126 atoms in the conventional cell
Cell: a = 13.546 Å, c = 9.056 Å
Li ×9; neighbours 4 O at 1.92–2.02 Å
Li ×9; neighbours 4 O at 1.87–1.95 Å
Cu ×9; neighbours 4 O at 1.89–1.97 Å
Cu ×9; neighbours 4 O at 1.88–2.02 Å
P ×9; neighbours 4 O at 1.53 Å
P ×9; neighbours 4 O at 1.53–1.55 Å
O ×9; neighbours 1 P at 1.54 Å, 1 Cu at 1.95 Å, 1 Li at 1.95 Å
O ×9; neighbours 1 P at 1.54 Å, 1 Cu at 1.90 Å, 1 Li at 1.92 Å
O ×9; neighbours 1 P at 1.53 Å, 1 Cu at 1.89 Å, 1 Li at 1.95 Å
O ×9; neighbours 1 P at 1.55 Å, 1 Cu at 1.88 Å, 1 Li at 2.02 Å
O ×9; neighbours 1 P at 1.53 Å, 1 Li at 1.94 Å, 1 Cu at 1.97 Å
O ×9; neighbours 1 P at 1.53 Å, 1 Li at 1.94 Å, 1 Cu at 1.95 Å
O ×9; neighbours 1 P at 1.53 Å, 1 Li at 1.93 Å, 1 Cu at 2.02 Å
O ×9; neighbours 1 P at 1.54 Å, 1 Li at 1.87 Å, 1 Cu at 1.94 Å
Volume 80.0 Å³ per formula unit, formation energy -14.77 eV per formula unit
Same arrangement of atoms: LiMnPO4, LiVBO4, LiCoPO4, LiZnAsO4

Na2CaAlPS2O12
Space group Cc (No. 9), 228 atoms in the conventional cell
Cell: a = 15.320 Å, b = 8.570 Å, c = 21.949 Å, β = 98.14 °
Na ×4; neighbours 7 O at 2.26–2.62 Å
Na ×4; neighbours 7 O at 2.19–2.88 Å
Na ×4; neighbours 7 O at 2.27–3.03 Å
Na ×4; neighbours 7 O at 2.34–3.02 Å
Na ×4; neighbours 7 O at 2.27–3.03 Å
Na ×4; neighbours 6 O at 2.38–2.60 Å
Ca ×4; neighbours 7 O at 2.18–2.73 Å
Ca ×4; neighbours 6 O at 2.21–2.42 Å
Ca ×4; neighbours 9 O at 2.24–3.03 Å
Al ×4; neighbours 5 O at 1.80–1.88 Å
Al ×4; neighbours 4 O at 1.72–1.79 Å
Al ×4; neighbours 6 O at 1.84–2.12 Å
P ×4; neighbours 4 O at 1.49–1.57 Å
P ×4; neighbours 4 O at 1.51–1.56 Å
P ×4; neighbours 4 O at 1.50–1.60 Å
S ×4; neighbours 4 O at 1.43–1.50 Å
S ×4; neighbours 4 O at 1.44–1.49 Å
S ×4; neighbours 4 O at 1.45–1.51 Å
S ×4; neighbours 4 O at 1.44–1.49 Å
S ×4; neighbours 4 O at 1.43–1.52 Å
S ×4; neighbours 4 O at 1.43–1.50 Å
O ×4; neighbours 1 P at 1.49 Å, 1 Ca at 2.18 Å, 1 Na at 3.03 Å
O ×4; neighbours 1 S at 1.43 Å, 1 Ca at 2.49 Å, 1 Na at 3.02 Å
O ×4; neighbours 1 S at 1.44 Å, 1 Ca at 2.27 Å
O ×4; neighbours 1 P at 1.57 Å, 1 Al at 1.85 Å, 2 Na at 2.42–2.62 Å
O ×4; neighbours 1 S at 1.49 Å, 1 Al at 1.88 Å
O ×4; neighbours 1 S at 1.50 Å, 1 Al at 1.82 Å, 1 Ca at 2.73 Å
O ×4; neighbours 1 S at 1.47 Å, 1 Ca at 2.42 Å, 1 Na at 2.60 Å
O ×4; neighbours 1 S at 1.48 Å, 1 Ca at 2.26 Å, 2 Na at 2.31–2.86 Å
O ×4; neighbours 1 P at 1.51 Å, 1 Ca at 2.27 Å, 1 Na at 2.27 Å
O ×4; neighbours 1 S at 1.51 Å, 1 Al at 1.77 Å, 1 Ca at 3.03 Å
O ×4; neighbours 1 P at 1.56 Å, 1 Al at 1.72 Å, 1 Na at 2.90 Å
O ×4; neighbours 1 S at 1.44 Å, 1 Na at 2.27 Å
O ×4; neighbours 1 S at 1.43 Å, 1 Ca at 2.24 Å
O ×4; neighbours 1 S at 1.49 Å, 2 Ca at 2.38–2.98 Å, 1 Na at 2.48 Å
O ×4; neighbours 1 P at 1.50 Å, 1 Ca at 2.27 Å, 2 Na at 2.43–2.81 Å
O ×4; neighbours 1 S at 1.48 Å, 1 Al at 1.95 Å, 1 Na at 2.50 Å
O ×4; neighbours 1 P at 1.55 Å, 1 Al at 1.84 Å, 1 Na at 2.62 Å
O ×4; neighbours 1 S at 1.50 Å, 1 Al at 1.87 Å, 1 Ca at 2.96 Å
O ×4; neighbours 1 S at 1.45 Å, 1 Na at 2.34 Å, 1 Ca at 2.43 Å
O ×4; neighbours 1 P at 1.51 Å, 1 Ca at 2.22 Å, 1 Na at 2.46 Å
O ×4; neighbours 1 S at 1.43 Å, 1 Na at 2.27 Å
O ×4; neighbours 1 S at 1.45 Å, 2 Na at 2.33–2.51 Å
O ×4; neighbours 1 S at 1.49 Å, 1 Al at 1.86 Å
O ×4; neighbours 1 P at 1.54 Å, 1 Al at 1.80 Å
O ×4; neighbours 1 P at 1.51 Å, 1 Ca at 2.21 Å, 2 Na at 2.38–2.88 Å
O ×4; neighbours 1 S at 1.47 Å, 2 Na at 2.37–2.68 Å, 1 Ca at 2.39 Å
O ×4; neighbours 1 S at 1.46 Å, 1 Ca at 2.29 Å, 1 Na at 2.33 Å
O ×4; neighbours 1 S at 1.52 Å, 1 Al at 1.79 Å, 1 Na at 2.88 Å
O ×4; neighbours 1 S at 1.47 Å, 1 Ca at 2.40 Å, 2 Na at 2.43–3.03 Å
O ×4; neighbours 1 P at 1.60 Å, 1 Al at 1.76 Å, 2 Na at 2.46–2.70 Å
O ×4; neighbours 1 S at 1.47 Å, 1 Ca at 2.44 Å, 2 Na at 2.55–2.88 Å
O ×4; neighbours 1 P at 1.51 Å, 2 Na at 2.19–2.36 Å, 1 Ca at 2.33 Å
O ×4; neighbours 1 S at 1.48 Å, 1 Ca at 2.35 Å, 2 Na at 2.38–2.63 Å
O ×4; neighbours 1 P at 1.57 Å, 1 Al at 1.87 Å, 2 Na at 2.26–2.58 Å
O ×4; neighbours 1 S at 1.48 Å, 1 Al at 1.92 Å, 1 Na at 2.41 Å
O ×4; neighbours 1 S at 1.48 Å, 1 Al at 2.12 Å, 2 Na at 2.39–2.45 Å
Volume 237.7 Å³ per formula unit, formation energy -46.06 eV per formula unit